# Relaxed crystal structures (computed, ±0.05 eV per atom)

### Na3Yb
Space group Fm-3m (No. 225), 16 atoms in the conventional cell
Cell: a = 8.583 Å
Na ×8 at 0.7500 0.7500 0.7500; neighbours 4 Yb at 3.72 Å, 4 Na at 3.72 Å
Na ×4 at 0.0000 0.0000 0.0000; neighbours 8 Na at 3.72 Å, 6 Yb at 4.29 Å
Yb ×4 at 0.0000 0.0000 0.5000; neighbours 14 Na at 3.72–4.29 Å
Volume 158.1 Å³ per formula unit, formation energy 0.36 eV per formula unit

---

### NaYb3
Space group Fm-3m (No. 225), 16 atoms in the conventional cell
Cell: a = 8.633 Å
Na ×4 at 0.5000 0.5000 0.5000; neighbours 14 Yb at 3.74–4.32 Å
Yb ×8 at 0.2500 0.2500 0.7500; neighbours 10 Yb at 3.74–4.32 Å, 4 Na at 3.74 Å
Yb ×4 at 0.0000 0.0000 0.0000; neighbours 8 Yb at 3.74 Å, 6 Na at 4.32 Å
Volume 160.9 Å³ per formula unit, formation energy 0.35 eV per formula unit

---

### Na3Zn
Space group Pm-3m (No. 221), 4 atoms in the conventional cell
Cell: a = 4.862 Å
Na ×3 at 0.5000 0.5000 0.0000; neighbours 8 Na at 3.44 Å, 4 Zn at 3.44 Å
Zn ×1 at 0.0000 0.0000 0.0000; neighbours 12 Na at 3.44 Å
Volume 114.9 Å³ per formula unit, formation energy 0.41 eV per formula unit

---

### NaZn3
Space group P6_3/mmc (No. 194), 8 atoms in the conventional cell
Cell: a = 6.045 Å, c = 4.501 Å
Na ×2 at 0.6667 0.3333 0.2500; neighbours 12 Zn at 2.93–3.03 Å
Zn ×6 at 0.1541 0.3082 0.2500; neighbours 6 Zn at 2.77–2.79 Å, 4 Na at 2.93–3.03 Å
Volume 71.2 Å³ per formula unit, formation energy 0.41 eV per formula unit

---

### Na3Zn
Space group P6_3/mmc (No. 194), 8 atoms in the conventional cell
Cell: a = 6.920 Å, c = 5.475 Å
Na ×6 at 0.3497 0.1748 0.7500; neighbours 8 Na at 3.29–3.63 Å, 4 Zn at 3.33–3.46 Å
Zn ×2 at 0.6667 0.3333 0.2500; neighbours 12 Na at 3.33–3.46 Å
Volume 113.5 Å³ per formula unit, formation energy 0.37 eV per formula unit

---

### NaZn13
Space group Fm-3c (No. 226), 112 atoms in the conventional cell
Cell: a = 12.212 Å
Na ×8 at 0.2500 0.7500 0.7500; neighbours 24 Zn at 3.55 Å
Zn ×96 at 0.5000 0.1196 0.8195; neighbours 10 Zn at 2.55–2.92 Å, 2 Na at 3.55 Å
Zn ×8 at 0.5000 0.0000 0.5000; neighbours 12 Zn at 2.64 Å
Volume 227.7 Å³ per formula unit, formation energy -0.61 eV per formula unit